Relaxed crystal structures (computed, from a machine-learned potential, ±0.05 eV/atom)

Rb3Re
Space group Pm-3m (No. 221), 4 atoms in the conventional cell
Cell: a = 5.940 Å
Rb ×3 at 0.5000 0.0000 0.0000; neighbours 4 Re at 4.20 Å, 8 Rb at 4.20 Å
Re ×1 at 0.5000 0.5000 0.5000; neighbours 12 Rb at 4.20 Å
Volume 209.6 Å³ per formula unit, formation energy 1.565 eV/atom
Same arrangement of atoms: NaNd3, Rh3Sb, K3Ag, CrPt3

---

Rb3Re
Space group Cm (No. 8), 8 atoms in the conventional cell
Cell: a = 11.402 Å, b = 6.606 Å, c = 6.584 Å, β = 125.16 °
Rb ×2 at 0.7502 0.0000 0.2502; neighbours 4 Re at 4.03–4.04 Å, 10 Rb at 4.03–4.67 Å
Rb ×2 at 0.2494 0.0000 0.7498; neighbours 4 Re at 4.03–4.05 Å, 10 Rb at 4.03–4.67 Å
Rb ×2 at 0.4998 0.0000 0.4992; neighbours 8 Rb at 4.03 Å
Re ×2 at 0.0001 0.0000 0.0008; neighbours 8 Rb at 4.03–4.05 Å
Volume 202.7 Å³ per formula unit, formation energy 1.551 eV/atom

---

Rb3Re
Space group I4/mmm (No. 139), 8 atoms in the conventional cell
Cell: a = 6.354 Å, c = 10.106 Å
Rb ×4 at 0.0000 0.5000 0.2500; neighbours 4 Re at 4.06 Å, 10 Rb at 4.06–5.05 Å
Rb ×2 at 0.5000 0.5000 0.0000; neighbours 8 Rb at 4.06 Å, 4 Re at 4.49 Å
Re ×2 at 0.0000 0.0000 0.0000; neighbours 12 Rb at 4.06–4.49 Å
Volume 204.0 Å³ per formula unit, formation energy 1.551 eV/atom